Crystal structures (calculated, ±5 kJ/mol per atom)

TeO2
Space group P-42_1m (No. 113), 6 atoms in the conventional cell
Cell: a = 4.824 Å, c = 4.311 Å
Te ×2 at 0.5000 0.0000 0.6484
O ×4 at 0.1962 0.3038 0.6559
Volume 50.2 Å³ per formula unit, formation energy -319 kJ/mol

---

Ti3Nb
Space group I4/mmm (No. 139), 8 atoms in the conventional cell
Cell: a = 4.102 Å, c = 8.396 Å
Ti ×4 at 0.5000 0.0000 0.7500
Ti ×2 at 0.0000 0.0000 0.5000
Nb ×2 at 0.5000 0.5000 0.5000
Volume 70.6 Å³ per formula unit, formation energy 40 kJ/mol
Same arrangement of atoms: BeNi3, Rb3Na, MgY3, SrAc3

Crystal structure (±0.05 eV per atom)

### Pt3Sb2
Space group Ibam (No. 72), 20 atoms in the conventional cell
Cell: a = 6.412 Å, b = 10.953 Å, c = 5.314 Å
Sb ×8 at 0.7635 0.8431 0.5000; neighbours 7 Pt at 2.57–3.02 Å
Pt ×8 at 0.6286 0.8922 0.0000; neighbours 5 Sb at 2.57–3.02 Å, 5 Pt at 2.88–3.13 Å
Pt ×4 at 0.0000 0.0000 0.7500; neighbours 4 Sb at 2.65 Å, 6 Pt at 2.66–2.97 Å
Volume 93.3 Å³ per formula unit, formation energy -1.76 eV per formula unit